# Relaxed crystal structures (calculated, from a machine-learned potential, ±5 kJ/mol per atom)

### Ba4Ga3Si20
Space group Pm-3n (No. 223), 54 atoms in the conventional cell
Cell: a = 10.386 Å
Ba ×2 at 0.5000 0.5000 0.5000
Ba ×6 at 0.7500 0.5000 0.0000
Ga ×6 at 0.7500 0.0000 0.5000
Si ×24 at 0.5000 0.6177 0.8028
Si ×16 at 0.6852 0.6852 0.6852
Volume 560.2 Å³ per formula unit, formation energy −583 kJ/mol

---

### La2Ni6B3
Space group Imm2 (No. 44), 22 atoms in the conventional cell
Cell: a = 5.103 Å, b = 6.433 Å, c = 8.805 Å
La ×2 at 0.0000 0.0000 0.5270
La ×2 at 0.5000 0.0000 0.9611
Ni ×8 at 0.2597 0.7898 0.2545
Ni ×4 at 0.5000 0.2760 0.4971
B ×2 at 0.0000 0.0000 0.1668
B ×2 at 0.5000 0.0000 0.3626
B ×2 at 0.0000 0.0000 0.8283
Volume 144.5 Å³ per formula unit, formation energy −332 kJ/mol

---

### LiCr3O8
Space group C2/m (No. 12), 24 atoms in the conventional cell
Cell: a = 8.289 Å, b = 5.448 Å, c = 6.110 Å, β = 90.45 °
Li ×2 at 0.5000 0.5000 0.0000
Cr ×2 at 0.5000 0.5000 0.5000
Cr ×4 at 0.3601 0.0000 0.2547
O ×4 at 0.7385 0.0000 0.9694
O ×4 at 0.7662 0.0000 0.5399
O ×8 at 0.5236 0.2561 0.7345
Volume 137.9 Å³ per formula unit, formation energy −2201 kJ/mol

* * *

# Relaxed crystal structures (±0.05 eV/atom)

### PbH6CNI3
Space group Cc (No. 9), 96 atoms in the conventional cell
Cell: a = 12.322 Å, b = 12.295 Å, c = 12.738 Å, β = 90.73 °
H ×4 at 0.3355 0.6838 0.7736; neighbours 1 C at 1.09 Å
H ×4 at 0.2799 0.7604 0.6668; neighbours 1 C at 1.08 Å
H ×4 at 0.3331 0.8286 0.7800; neighbours 1 C at 1.09 Å
H ×4 at 0.6387 0.1858 0.7761; neighbours 1 N at 1.03 Å
H ×4 at 0.6891 0.2485 0.8806; neighbours 1 N at 1.02 Å
H ×4 at 0.6372 0.3206 0.7826; neighbours 1 N at 1.03 Å
H ×4 at 0.7667 0.8294 0.8838; neighbours 1 N at 1.02 Å
H ×4 at 0.8344 0.8812 0.7843; neighbours 1 N at 1.03 Å
H ×4 at 0.6997 0.8850 0.7841; neighbours 1 N at 1.03 Å
H ×4 at 0.3328 0.1842 0.7753; neighbours 1 C at 1.09 Å
H ×4 at 0.6883 0.6894 0.7737; neighbours 1 C at 1.09 Å
H ×4 at 0.2625 0.2441 0.6665; neighbours 1 C at 1.08 Å
Pb ×4 at 0.5100 0.0036 0.0116; neighbours 6 I at 3.10–3.24 Å
Pb ×4 at 0.0183 0.9899 0.5112; neighbours 6 I at 3.14–3.23 Å
C ×4 at 0.2621 0.2309 0.7507; neighbours 3 H at 1.08 Å, 1 N at 1.49 Å
C ×4 at 0.2909 0.7567 0.7514; neighbours 3 H at 1.08 Å, 1 N at 1.49 Å
I ×4 at 0.7661 0.0632 0.0064; neighbours 2 Pb at 3.18–3.24 Å
I ×4 at 0.2656 0.9436 0.0026; neighbours 2 Pb at 3.10–3.16 Å
I ×4 at 0.4637 0.2558 0.9991; neighbours 2 Pb at 3.16–3.20 Å
I ×4 at 0.5849 0.7563 0.0135; neighbours 2 Pb at 3.14–3.18 Å
I ×4 at 0.5224 0.0008 0.7592; neighbours 2 Pb at 3.16–3.22 Å
I ×4 at 0.0146 0.0025 0.2576; neighbours 2 Pb at 3.14–3.23 Å
N ×4 at 0.7660 0.8384 0.8039; neighbours 3 H at 1.02 Å, 1 C at 1.49 Å
N ×4 at 0.6823 0.2526 0.8005; neighbours 3 H at 1.02 Å, 1 C at 1.49 Å
Volume 241.2 Å³ per formula unit, formation energy −0.398 eV/atom

### Ca3Tl5
Space group Cmcm (No. 63), 32 atoms in the conventional cell
Cell: a = 10.169 Å, b = 8.162 Å, c = 10.541 Å
Ca ×4 at 0.5000 0.0941 0.2500; neighbours 9 Tl at 3.16–3.43 Å, 4 Ca at 4.01 Å
Ca ×8 at 0.2873 0.5000 0.0000; neighbours 10 Tl at 3.29–3.43 Å, 5 Ca at 4.01–4.33 Å
Tl ×4 at 0.5000 0.5173 0.7500; neighbours 5 Ca at 3.17–3.41 Å, 6 Tl at 3.19–3.42 Å
Tl ×8 at 0.7140 0.2307 0.7500; neighbours 4 Tl at 3.13–3.39 Å, 6 Ca at 3.24–3.43 Å
Tl ×8 at 0.5000 0.2010 0.9622; neighbours 4 Tl at 3.13–3.42 Å, 6 Ca at 3.16–3.37 Å
Volume 218.7 Å³ per formula unit, formation energy −0.436 eV/atom